## Crystal structure (computed, machine-learned potential, ±5 kJ/mol per atom)

### Li5ReN4
Space group Pmmn (No. 59), 20 atoms in the conventional cell, origin choice 2
Cell: a = 6.591 Å, b = 6.674 Å, c = 4.862 Å
Li ×2 at 0.7500 0.7500 0.8007; neighbours 4 N at 2.10 Å
Li ×8 at 0.5125 0.0519 0.7447; neighbours 4 N at 2.03–2.19 Å
Re ×2 at 0.2500 0.7500 0.7776; neighbours 4 N at 1.82 Å
N ×4 at 0.4803 0.7500 0.5726; neighbours 1 Re at 1.82 Å, 5 Li at 2.03–2.19 Å
N ×4 at 0.7500 0.4790 0.0181; neighbours 1 Re at 1.82 Å, 5 Li at 2.06–2.14 Å
Volume 106.9 Å³ per formula unit, formation energy -623 kJ/mol

* * *

## Crystal structures (±0.05 eV per atom)

Ti8Co3NiInSn3
Space group Cm (No. 8), 32 atoms in the conventional cell
Cell: a = 8.972 Å, b = 4.047 Å, c = 14.275 Å, β = 98.45 °
Ti ×2 at 0.0015 0.5000 0.4988; neighbours 4 Co at 2.80–2.88 Å, 7 Ti at 2.82–3.98 Å, 4 Sn at 2.83 Å
Ti ×2 at 0.2512 0.0000 0.2494; neighbours 3 Co at 2.79–2.88 Å, 1 Ni at 2.80 Å, 7 Ti at 2.81–3.97 Å, 4 Sn at 2.83–2.84 Å
Ti ×2 at 0.0075 0.0000 0.9983; neighbours 1 Co at 2.76 Å, 3 Ni at 2.77–2.91 Å, 7 Ti at 2.82–3.96 Å, 3 In at 2.82–2.84 Å, 1 Sn at 2.85 Å
Ti ×2 at 0.2525 0.5000 0.7498; neighbours 4 Co at 2.79–2.88 Å, 7 Ti at 2.82–3.98 Å, 1 In at 2.83 Å, 3 Sn at 2.84 Å
Ti ×2 at 0.3711 0.5000 0.3752; neighbours 4 Co at 2.80–2.87 Å, 7 Ti at 2.81–3.98 Å, 4 Sn at 2.84 Å
Ti ×2 at 0.1209 0.5000 0.1272; neighbours 1 Co at 2.77 Å, 3 Ni at 2.78–2.90 Å, 7 Ti at 2.81–3.97 Å, 3 Sn at 2.82 Å, 1 In at 2.85 Å
Ti ×2 at 0.3762 0.0000 0.8758; neighbours 1 Ni at 2.81 Å, 7 Ti at 2.82–3.96 Å, 1 Sn at 2.83 Å, 3 Co at 2.83–2.85 Å, 3 In at 2.84 Å
Ti ×2 at 0.1223 0.0000 0.6258; neighbours 4 Co at 2.80–2.87 Å, 7 Ti at 2.82–3.98 Å, 4 Sn at 2.83 Å
In ×2 at 0.1916 0.5000 0.9389; neighbours 2 Ni at 2.80 Å, 8 Ti at 2.82–2.85 Å, 2 Co at 2.84 Å
Co ×2 at 0.0623 0.0000 0.8128; neighbours 8 Ti at 2.76–2.88 Å, 2 Sn at 2.82 Å, 2 In at 2.84 Å
Co ×2 at 0.3119 0.5000 0.5624; neighbours 8 Ti at 2.80–2.88 Å, 4 Sn at 2.82 Å
Co ×2 at 0.0605 0.5000 0.3119; neighbours 8 Ti at 2.77–2.88 Å, 4 Sn at 2.82 Å
Ni ×2 at 0.3136 0.0000 0.0629; neighbours 8 Ti at 2.77–2.91 Å, 2 Sn at 2.80 Å, 2 In at 2.80 Å
Sn ×2 at 0.4373 0.0000 0.6872; neighbours 4 Co at 2.82 Å, 8 Ti at 2.83–2.84 Å
Sn ×2 at 0.1862 0.0000 0.4372; neighbours 4 Co at 2.82 Å, 8 Ti at 2.83 Å
Sn ×2 at 0.4359 0.5000 0.1865; neighbours 2 Ni at 2.80 Å, 2 Co at 2.82 Å, 8 Ti at 2.82–2.85 Å
Volume 256.3 Å³ per formula unit, formation energy -4.78 eV per formula unit

Li2CrTiO4
Space group C2 (No. 5), 64 atoms in the conventional cell
Cell: a = 8.270 Å, b = 8.266 Å, c = 8.291 Å, β = 90.10 °
Li ×4 at 0.8759 0.8752 0.1219; neighbours 6 O at 2.11–2.17 Å
Li ×4 at 0.8722 0.3719 0.6291; neighbours 6 O at 2.10–2.18 Å
Li ×4 at 0.1251 0.6249 0.1270; neighbours 6 O at 2.05–2.17 Å
Li ×4 at 0.6244 0.6259 0.6226; neighbours 6 O at 2.06–2.15 Å
Ti ×4 at 0.6281 0.6242 0.1292; neighbours 6 O at 1.98–2.07 Å
Ti ×4 at 0.1189 0.6248 0.6177; neighbours 6 O at 1.99–2.09 Å, 1 Ti at 2.77 Å
Cr ×4 at 0.6265 0.3773 0.3722; neighbours 6 O at 1.99–2.03 Å
Cr ×4 at 0.1235 0.3745 0.8769; neighbours 6 O at 1.99–2.03 Å
O ×4 at 0.8821 0.3728 0.8835; neighbours 2 Cr at 1.99 Å, 1 Ti at 2.06 Å, 3 Li at 2.09–2.13 Å
O ×4 at 0.8841 0.8659 0.3835; neighbours 1 Ti at 1.99 Å, 2 Cr at 2.01–2.03 Å, 3 Li at 2.12–2.17 Å
O ×4 at 0.6349 0.3765 0.1329; neighbours 2 Cr at 1.99 Å, 1 Ti at 2.05 Å, 3 Li at 2.08–2.14 Å
O ×4 at 0.1308 0.3846 0.6329; neighbours 1 Ti at 1.99 Å, 2 Cr at 2.01–2.03 Å, 3 Li at 2.14–2.18 Å
O ×4 at 0.3871 0.6326 0.1200; neighbours 2 Ti at 2.00–2.07 Å, 1 Cr at 2.00 Å, 3 Li at 2.13–2.17 Å
O ×4 at 0.8737 0.6339 0.6255; neighbours 1 Cr at 2.01 Å, 2 Ti at 2.02 Å, 3 Li at 2.05–2.17 Å
O ×4 at 0.6310 0.6180 0.3740; neighbours 1 Cr at 1.99 Å, 2 Ti at 2.03–2.07 Å, 3 Li at 2.06–2.11 Å
O ×4 at 0.1328 0.6171 0.8697; neighbours 2 Ti at 1.98–2.09 Å, 1 Cr at 2.01 Å, 3 Li at 2.13 Å
Volume 70.8 Å³ per formula unit, formation energy -20.98 eV per formula unit

PbF4
Space group I4/mmm (No. 139), 10 atoms in the conventional cell
Cell: a = 4.241 Å, c = 7.848 Å
Pb ×2 at 0.5000 0.5000 0.5000; neighbours 6 F at 1.94–2.12 Å
F ×4 at 0.5000 0.5000 0.2523; neighbours 1 Pb at 1.94 Å
F ×4 at 0.0000 0.5000 0.0000; neighbours 2 Pb at 2.12 Å
Volume 70.6 Å³ per formula unit, formation energy -9.35 eV per formula unit

K2TmF5
Space group Pnma (No. 62), 32 atoms in the conventional cell
Cell: a = 10.659 Å, b = 7.172 Å, c = 6.512 Å
K ×8 at 0.1709 0.4969 0.0357; neighbours 9 F at 2.61–3.34 Å
Tm ×4 at 0.4973 0.7500 0.0644; neighbours 7 F at 2.16–2.25 Å
F ×4 at 0.1921 0.7500 0.3396; neighbours 1 Tm at 2.17 Å, 4 K at 2.63–2.69 Å
F ×4 at 0.3327 0.7500 0.8720; neighbours 1 Tm at 2.16 Å, 4 K at 2.72–2.82 Å
F ×4 at 0.4873 0.7500 0.3954; neighbours 1 Tm at 2.16 Å, 4 K at 2.61–2.71 Å
F ×8 at 0.4250 0.0351 0.1482; neighbours 2 Tm at 2.23–2.25 Å, 3 K at 2.74–3.34 Å
Volume 124.4 Å³ per formula unit, formation energy -30.00 eV per formula unit